Crystal structures (computed, from a machine-learned potential, ±0.05 eV/atom)

BClO2F4
Space group Cc (No. 9), 32 atoms in the conventional cell
Cell: a = 4.928 Å, b = 9.122 Å, c = 9.525 Å, β = 99.47 °
B ×4 at 0.0208 0.5631 0.4846; neighbours 4 F at 1.38–1.41 Å
Cl ×4 at 0.3979 0.7221 0.2500; neighbours 2 O at 1.40 Å
O ×4 at 0.1249 0.7585 0.1941; neighbours 1 Cl at 1.40 Å
O ×4 at 0.5317 0.6156 0.1801; neighbours 1 Cl at 1.40 Å
F ×4 at 0.2735 0.5663 0.4349; neighbours 1 B at 1.40 Å
F ×4 at 0.5734 0.9369 0.1350; neighbours 1 B at 1.41 Å
F ×4 at 0.8717 0.6891 0.4397; neighbours 1 B at 1.39 Å
F ×4 at 0.3759 0.9386 0.4362; neighbours 1 B at 1.38 Å
Volume 105.6 Å³ per formula unit, formation energy -1.675 eV/atom

H13B10Cl
Space group P2_1/c (No. 14), 96 atoms in the conventional cell
Cell: a = 12.273 Å, b = 7.449 Å, c = 10.946 Å, β = 116.04 °
B ×4 at 0.3589 0.1555 0.6890; neighbours 1 H at 1.18 Å, 5 B at 1.75–1.78 Å
B ×4 at 0.2274 0.0204 0.6070; neighbours 1 H at 1.18 Å, 5 B at 1.72–1.79 Å
B ×4 at 0.2147 0.2435 0.6551; neighbours 1 H at 1.19 Å, 5 B at 1.73–1.77 Å
B ×4 at 0.3320 0.3902 0.6655; neighbours 1 H at 1.18 Å, 5 B at 1.72–1.79 Å
B ×4 at 0.3425 0.0270 0.5485; neighbours 2 H at 1.18–1.31 Å, 4 B at 1.75–1.97 Å
B ×4 at 0.1855 0.0129 0.4351; neighbours 2 H at 1.35 Å, 3 B at 1.72–1.78 Å, 1 Cl at 1.76 Å
B ×4 at 0.1119 0.1699 0.4955; neighbours 2 H at 1.18–1.30 Å, 4 B at 1.73–1.98 Å
B ×4 at 0.1813 0.4144 0.5346; neighbours 2 H at 1.18–1.32 Å, 4 B at 1.75–1.98 Å
B ×4 at 0.3108 0.4533 0.5052; neighbours 3 H at 1.18–1.33 Å, 3 B at 1.72–1.78 Å
B ×4 at 0.4110 0.2718 0.5867; neighbours 2 H at 1.18–1.32 Å, 4 B at 1.75–1.97 Å
H ×4 at 0.4357 0.1048 0.7941; neighbours 1 B at 1.18 Å
H ×4 at 0.2096 0.8963 0.6632; neighbours 1 B at 1.18 Å
H ×4 at 0.1704 0.2629 0.7311; neighbours 1 B at 1.19 Å
H ×4 at 0.3776 0.4894 0.7588; neighbours 1 B at 1.18 Å
H ×4 at 0.4077 0.9078 0.5530; neighbours 1 B at 1.18 Å
H ×4 at 0.0066 0.1570 0.4599; neighbours 1 B at 1.18 Å
H ×4 at 0.1131 0.5324 0.5225; neighbours 1 B at 1.18 Å
H ×4 at 0.3365 0.5876 0.4670; neighbours 1 B at 1.18 Å
H ×4 at 0.5149 0.2852 0.6126; neighbours 1 B at 1.18 Å
H ×4 at 0.2835 0.0710 0.4205; neighbours 2 B at 1.31–1.35 Å
H ×4 at 0.1286 0.1707 0.3862; neighbours 2 B at 1.30–1.35 Å
H ×4 at 0.1955 0.4168 0.4221; neighbours 2 B at 1.32 Å
H ×4 at 0.3518 0.3173 0.4579; neighbours 2 B at 1.32–1.33 Å
Cl ×4 at 0.1123 0.8437 0.3137; neighbours 1 B at 1.76 Å
Volume 224.8 Å³ per formula unit, formation energy -0.123 eV/atom